# Relaxed crystal structure (computed, ±0.03 eV/atom)

### Ba2SrI6
Space group Cmcm (No. 63), 36 atoms in the conventional cell
Cell: a = 8.107 Å, b = 24.293 Å, c = 8.098 Å
Ba ×4 at 0.0000 0.4172 0.7500; neighbours 8 I at 3.53 Å
Ba ×4 at 0.0000 0.2497 0.2500; neighbours 8 I at 3.53 Å
Sr ×4 at 0.0000 0.0824 0.7500; neighbours 8 I at 3.46 Å
I ×8 at 0.2579 0.5000 0.0000; neighbours 2 Sr at 3.46 Å, 2 Ba at 3.54 Å
I ×16 at 0.2535 0.3349 0.0043; neighbours 1 Sr at 3.46 Å, 3 Ba at 3.53 Å
Volume 398.7 Å³ per formula unit, formation energy -2.027 eV/atom